## Crystal structures (computed, from a machine-learned potential, ±1.2 kcal/mol per atom)

MnNiP
Space group P-62m (No. 189), 9 atoms in the conventional cell
Cell: a = 5.905 Å, c = 3.478 Å
Mn ×3; neighbours 5 P at 2.37–2.50 Å, 6 Ni at 2.67–2.71 Å, 6 Mn at 3.12–3.48 Å
Ni ×3; neighbours 4 P at 2.24–2.30 Å, 2 Ni at 2.61 Å, 6 Mn at 2.67–2.71 Å
P ×1; neighbours 6 Ni at 2.30 Å, 3 Mn at 2.37 Å
P ×2; neighbours 3 Ni at 2.24 Å, 6 Mn at 2.50 Å
Volume 35.0 Å³ per formula unit, formation energy -43 kcal/mol
Same arrangement of atoms: HfRuP, TmAgSi, CeCuIn, MgSmTl

MnNiPdSn
Space group F-43m (No. 216), 16 atoms in the conventional cell
Cell: a = 6.211 Å
Mn ×4; neighbours 4 Ni at 2.69 Å, 4 Pd at 2.69 Å, 6 Sn at 3.11 Å
Ni ×4; neighbours 4 Sn at 2.69 Å, 4 Mn at 2.69 Å, 6 Pd at 3.11 Å
Sn ×4; neighbours 4 Ni at 2.69 Å, 4 Pd at 2.69 Å, 6 Mn at 3.11 Å
Pd ×4; neighbours 4 Mn at 2.69 Å, 4 Sn at 2.69 Å, 6 Ni at 3.11 Å
Volume 59.9 Å³ per formula unit, formation energy -39 kcal/mol
Same arrangement of atoms: TiFeCoGe, VFeCoGe, VFeCoAs, TiFeCoAl